Crystal structure (computed, ±5 kJ/mol per atom)

### TlSb
Space group Pm-3m (No. 221), 2 atoms in the conventional cell
Cell: a = 3.795 Å
Tl ×1 at 0.5000 0.5000 0.5000; neighbours 8 Sb at 3.29 Å
Sb ×1 at 0.0000 0.0000 0.0000; neighbours 8 Tl at 3.29 Å
Volume 54.6 Å³ per formula unit, formation energy 33 kJ/mol
Same arrangement of atoms: MgSb, PbSe, HgTe, RbS